## Lowest-energy products of mixtures of solids, 0 K (calculated)

PmN + SmN: no products of lower energy found

SbCl3 + Pm → Sb + PmCl3
Formation energies (eV): SbCl3 −4.052; Pm 0.000; Sb 0.000; PmCl3 −10.055.
ΔE = 1×(0.000) + 1×(−10.055) − 1×(−4.052) − 1×(0.000) ≈ −6.00 ± 0.1 eV

6 PI3 + 9 Ni → 7 NiI2 + 2 PI2 + 2 NiP2
Formation energies (eV): PI3 −0.242; Ni 0.000; NiI2 −1.015; PI2 −0.240; NiP2 −1.263.
ΔE = 7×(−1.015) + 2×(−0.240) + 2×(−1.263) − 6×(−0.242) − 9×(0.000) ≈ −8.66 ± 0.6 eV